# Relaxed crystal structure (computed, ±0.03 eV per atom)

### Na3AlHf3P6O24
Space group P1 (No. 1), 111 atoms in the conventional cell
Cell: a = 8.688 Å, b = 8.688 Å, c = 22.150 Å, α = 89.99 °, β = 89.73 °, γ = 60.17 °
Na: neighbours 6 to 8 O at 2.30–2.84 Å
Hf: neighbours 6 O at 1.98–2.11 Å
Al: neighbours 6 O at 1.85–2.01 Å
P: neighbours 4 O at 1.50–1.56 Å
O: neighbours 1 P at 1.50–1.56 Å, 0 to 1 Al at 1.85–2.01 Å, 0 to 2 Na at 2.30–2.84 Å, 0 to 1 Hf at 1.98–2.11 Å
Volume 483.4 Å³ per formula unit, formation energy -111.19 eV per formula unit